Crystal structures (calculated, ±3 kJ/mol per atom)

LiFeSO4F
Space group P-1 (No. 2), 16 atoms in the conventional cell
Cell: a = 5.132 Å, b = 5.477 Å, c = 7.198 Å, α = 106.34 °, β = 107.36 °, γ = 98.80 °
Li ×2; neighbours 1 F at 1.84 Å, 3 O at 1.98–2.04 Å
Fe ×1; neighbours 2 F at 1.98 Å, 4 O at 2.11–2.18 Å
Fe ×1; neighbours 2 F at 2.00 Å, 4 O at 2.14 Å
S ×2; neighbours 4 O at 1.46–1.48 Å
O ×2; neighbours 1 S at 1.46 Å, 1 Fe at 2.11 Å
O ×2; neighbours 1 S at 1.48 Å, 1 Li at 2.01 Å, 1 Fe at 2.18 Å
O ×2; neighbours 1 S at 1.48 Å, 1 Li at 1.98 Å, 1 Fe at 2.14 Å
O ×2; neighbours 1 S at 1.48 Å, 1 Li at 2.04 Å, 1 Fe at 2.14 Å
F ×2; neighbours 1 Li at 1.84 Å, 2 Fe at 1.98–2.00 Å
Volume 89.5 Å³ per formula unit, formation energy -1558 kJ/mol

---

LiSr2FeO3F
Space group Pmmm (No. 47), 8 atoms in the conventional cell
Cell: a = 3.943 Å, b = 3.997 Å, c = 6.759 Å
Sr ×2; neighbours 6 O at 2.56–2.65 Å, 2 F at 2.58 Å
Li ×1; neighbours 2 F at 1.97 Å, 2 O at 2.00 Å
Fe ×1; neighbours 4 O at 1.97–2.00 Å
O ×1; neighbours 2 Fe at 1.97 Å, 4 Sr at 2.65 Å
O ×1; neighbours 2 Fe at 2.00 Å, 4 Sr at 2.63 Å
O ×1; neighbours 2 Li at 2.00 Å, 4 Sr at 2.56 Å
F ×1; neighbours 2 Li at 1.97 Å, 4 Sr at 2.58 Å
Volume 106.5 Å³ per formula unit, formation energy -2040 kJ/mol

---

LiSr2FeO3F
Space group P1 (No. 1), 8 atoms in the conventional cell
Cell: a = 3.768 Å, b = 5.168 Å, c = 7.020 Å, α = 72.38 °, β = 75.63 °, γ = 87.21 °
Sr ×1; neighbours 4 O at 2.39–2.62 Å, 2 F at 2.47–2.64 Å
Sr ×1; neighbours 5 O at 2.39–3.01 Å, 1 F at 2.44 Å
Li ×1; neighbours 1 F at 1.86 Å, 3 O at 1.95–2.22 Å
Fe ×1; neighbours 3 O at 1.85–1.91 Å
O ×1; neighbours 1 Fe at 1.91 Å, 2 Li at 2.06–2.22 Å, 2 Sr at 2.39 Å
O ×1; neighbours 1 Fe at 1.90 Å, 1 Li at 1.95 Å, 4 Sr at 2.58–3.01 Å
O ×1; neighbours 1 Fe at 1.85 Å, 3 Sr at 2.42–2.51 Å
F ×1; neighbours 1 Li at 1.86 Å, 3 Sr at 2.44–2.64 Å
Volume 126.1 Å³ per formula unit, formation energy -1992 kJ/mol

---

Rb2LiFeF6
Space group R-3m (No. 166), 60 atoms in the conventional cell
Cell: a = 5.827 Å, c = 28.454 Å
Rb ×6; neighbours 12 F at 2.92–2.99 Å
Rb ×6; neighbours 12 F at 2.82–3.08 Å
Li ×6; neighbours 6 F at 1.98–2.19 Å
Fe ×3; neighbours 6 F at 1.94 Å
Fe ×3; neighbours 6 F at 1.92 Å
F ×18; neighbours 1 Fe at 1.94 Å, 1 Li at 1.98 Å, 4 Rb at 2.93–3.08 Å
F ×18; neighbours 1 Fe at 1.92 Å, 1 Li at 2.19 Å, 4 Rb at 2.82–2.94 Å
Volume 139.5 Å³ per formula unit, formation energy -2865 kJ/mol

---

LiSrFeF6
Space group P2_1/c (No. 14), 36 atoms in the conventional cell
Cell: a = 5.275 Å, b = 8.667 Å, c = 10.175 Å, β = 92.61 °
Sr ×4; neighbours 8 F at 2.41–2.78 Å
Li ×4; neighbours 6 F at 1.90–2.08 Å
Fe ×4; neighbours 6 F at 1.89–1.96 Å
F ×4; neighbours 1 Fe at 1.89 Å, 1 Li at 2.08 Å, 1 Sr at 2.41 Å
F ×4; neighbours 1 Li at 1.90 Å, 1 Fe at 1.94 Å, 1 Sr at 2.43 Å
F ×4; neighbours 1 Fe at 1.91 Å, 1 Li at 2.08 Å, 1 Sr at 2.48 Å
F ×4; neighbours 1 Fe at 1.96 Å, 1 Li at 2.00 Å, 2 Sr at 2.46–2.78 Å
F ×4; neighbours 1 Fe at 1.92 Å, 1 Li at 2.04 Å, 1 Sr at 2.47 Å
F ×4; neighbours 1 Fe at 1.96 Å, 1 Li at 2.04 Å, 2 Sr at 2.47–2.76 Å
Volume 116.2 Å³ per formula unit, formation energy -2864 kJ/mol

---

LiFeTiF6
Space group P321 (No. 150), 27 atoms in the conventional cell
Cell: a = 8.765 Å, c = 4.542 Å
Li ×3; neighbours 6 F at 1.95–2.13 Å
Ti ×3; neighbours 6 F at 1.93–2.01 Å
Fe ×1; neighbours 6 F at 2.05 Å
Fe ×2; neighbours 6 F at 2.04–2.07 Å
F ×6; neighbours 1 Ti at 1.99 Å, 1 Fe at 2.04 Å, 1 Li at 2.11 Å
F ×6; neighbours 1 Li at 1.95 Å, 1 Ti at 2.01 Å, 1 Fe at 2.05 Å
F ×6; neighbours 1 Ti at 1.93 Å, 1 Fe at 2.07 Å, 1 Li at 2.13 Å
Volume 100.7 Å³ per formula unit, formation energy -2708 kJ/mol